Relaxed crystal structure (calculated, from a machine-learned potential, ±0.05 eV/atom)

### Al3H3Si2O10
Space group P-1 (No. 2), 36 atoms in the conventional cell
Cell: a = 6.070 Å, b = 7.251 Å, c = 7.696 Å, α = 64.35 °, β = 88.77 °, γ = 87.02 °
Al ×2 at 0.1472 0.1512 0.3962
Al ×2 at 0.6480 0.6511 0.3941
Al ×2 at 0.7154 0.7473 0.9920
Si ×2 at 0.8592 0.2217 0.7055
Si ×2 at 0.3658 0.7254 0.7105
H ×2 at 0.8048 0.2321 0.9873
H ×2 at 0.1101 0.5017 0.1284
H ×2 at 0.6189 0.0041 0.1309
O ×2 at 0.8413 0.1120 0.3966
O ×2 at 0.3418 0.6105 0.3972
O ×2 at 0.2963 0.4900 0.7714
O ×2 at 0.7885 0.9889 0.7679
O ×2 at 0.3606 0.1379 0.8474
O ×2 at 0.8623 0.6392 0.8474
O ×2 at 0.5660 0.2484 0.0997
O ×2 at 0.0675 0.7568 0.0983
O ×2 at 0.4265 0.2175 0.4405
O ×2 at 0.9284 0.7179 0.4368
Volume 152.5 Å³ per formula unit, formation energy −2.811 eV/atom